Crystal structures of WCl6 (calculated, machine-learned potential, ±1.1 kcal/mol)

A) P-3m1, 172.4 Å³ per formula unit, relative energy 0.1 kcal/mol; a = 10.335 Å, c = 5.592 Å
   W (0.667, 0.333, 0.513): 6 Cl at 2.28 Å
   W (0.000, 0.000, 0.000): 6 Cl at 2.28 Å
   Cl (0.229, 0.771, 0.723): 1 W at 2.28 Å
   Cl (0.104, 0.896, 0.235): 1 W at 2.28 Å
   Cl (0.437, 0.563, 0.251): 1 W at 2.28 Å

B) R-3, 172.8 Å³ per formula unit, relative energy 0.0 kcal/mol; a = 6.007 Å, c = 16.585 Å
   W (0.667, 0.333, 0.333): 6 Cl at 2.28 Å
   Cl (0.662, 0.021, 0.254): 1 W at 2.28 Å


Crystal structures of WFe3 (±3 kJ/mol)

A) Pm-3m, 47.8 Å³ per formula unit, energy above the lowest 0.0 kJ/mol; a = 3.628 Å
   Fe (0.500, 0.000, 0.000): 4 W at 2.57 Å, 8 Fe at 2.57 Å
   W (0.500, 0.500, 0.500): 12 Fe at 2.57 Å, 6 W at 3.63 Å
B) P6_3/mmc, 47.2 Å³ per formula unit, energy above the lowest 4.3 kJ/mol; a = 5.126 Å, c = 4.147 Å
   Fe (0.323, 0.162, 0.750): 10 Fe at 2.48–3.54 Å, 4 W at 2.56 Å
   W (0.667, 0.333, 0.250): 12 Fe at 2.56 Å, 6 W at 3.61 Å


Crystal structures of WFeSi (±1.9 kJ/mol)

a) F-43m, 42.2 Å³ per formula unit, energy above the lowest 6.4 kJ/mol
   Fe: 4 Si at 2.39 Å, 4 W at 2.39 Å
   Si: 4 Fe at 2.39 Å, 6 W at 2.76 Å
   W: 4 Fe at 2.39 Å, 6 Si at 2.76 Å, 12 W at 3.91 Å
b) Amm2, 37.1 Å³ per formula unit, energy above the lowest 0.0 kJ/mol
   Fe: 4 Fe at 2.27–2.41 Å, 2 Si at 2.33 Å, 6 W at 2.72–2.80 Å
   Fe: 4 Fe at 2.27–2.51 Å, 2 Si at 2.30 Å, 6 W at 2.72–2.75 Å
   Fe: 6 Si at 2.28–2.36 Å, 6 W at 2.82–2.84 Å
   Si: 2 Fe at 2.33–2.36 Å, 4 Si at 2.34–2.51 Å, 6 W at 2.69–2.81 Å
   Si: 4 Fe at 2.28–2.33 Å, 2 Si at 2.50 Å, 6 W at 2.65–2.82 Å
   W: 7 Si at 2.69–2.81 Å, 5 Fe at 2.72–2.82 Å, 4 W at 2.82–2.94 Å
   W: 5 Si at 2.65–2.82 Å, 7 Fe at 2.72–2.84 Å, 4 W at 2.82–2.94 Å
c) Amm2, 37.0 Å³ per formula unit, energy above the lowest 5.6 kJ/mol
   Fe: 4 Si at 2.28–2.36 Å, 2 Fe at 2.42 Å, 6 W at 2.78–2.82 Å
   Fe: 4 Fe at 2.33–2.45 Å, 2 Si at 2.35–2.43 Å, 6 W at 2.73–2.81 Å
   Si: 6 Fe at 2.35–2.43 Å, 6 W at 2.77 Å
   Si: 2 Fe at 2.28 Å, 4 Si at 2.36–2.42 Å, 6 W at 2.69–2.75 Å
   Si: 2 Fe at 2.28 Å, 4 Si at 2.36–2.41 Å, 6 W at 2.70–2.75 Å
   W: 5 Si at 2.69–2.78 Å, 7 Fe at 2.75–2.82 Å, 4 W at 2.85–2.92 Å
   W: 4 W at 2.71–2.92 Å, 5 Fe at 2.73–2.80 Å, 7 Si at 2.74–2.77 Å


Crystal structures of WH3 (±7 meV/atom)

A) P2_1/m, 24.9 Å³ per formula unit, energy above the lowest 31 meV/atom; a = 3.225 Å, b = 3.100 Å, c = 5.151 Å, β = 104.6 °
   H (0.943, 0.250, 0.101): 3 W at 1.91–2.06 Å
   H (0.413, 0.250, 0.857): 2 W at 1.80–1.82 Å
   H (0.499, 0.750, 0.647): 5 W at 1.82–2.66 Å
   W (0.150, 0.750, 0.309): 10 H at 1.80–2.66 Å, 2 W at 2.86 Å

B) P2_1/m, 29.0 Å³ per formula unit, energy above the lowest 0 meV/atom; a = 3.032 Å, b = 3.027 Å, c = 6.489 Å, β = 103.0 °
   H (0.539, 0.750, 0.675): 2 W at 1.91 Å
   H (0.917, 0.750, 0.324): 2 W at 1.89–1.91 Å
   H (0.923, 0.250, 0.134): 5 W at 1.79–2.35 Å
   W (0.667, 0.250, 0.857): 9 H at 1.79–2.35 Å, 4 W at 2.75–2.85 Å


Crystal structures of WN2 (±0.5 kcal/mol)

A) Fd-3m, 77.0 Å³ per formula unit, relative energy 22.7 kcal/mol; a = 8.509 Å
   W: 4 N at 1.84 Å
   N: 2 W at 1.84 Å
B) Pbca, 35.6 Å³ per formula unit, relative energy 9.8 kcal/mol; a = 5.397 Å, b = 9.348 Å, c = 5.651 Å
   W: 6 N at 1.81–2.30 Å
   N: 3 W at 1.81–2.30 Å
C) P3_121, 62.2 Å³ per formula unit, relative energy 21.8 kcal/mol; a = 5.798 Å, c = 6.405 Å
   W: 4 N at 1.84 Å
   N: 2 W at 1.84 Å
D) P6_3/mmc, 28.3 Å³ per formula unit, relative energy 0.0 kcal/mol; a = 2.905 Å, c = 7.745 Å
   W: 6 N at 2.08 Å
   N: 1 N at 1.41 Å, 3 W at 2.08 Å
E) P3_121, 59.6 Å³ per formula unit, relative energy 21.8 kcal/mol; a = 5.734 Å, c = 6.274 Å
   W: 4 N at 1.84 Å
   N: 2 W at 1.84 Å
F) P1, 38.7 Å³ per formula unit, relative energy 12.1 kcal/mol; a = 3.827 Å, b = 6.572 Å, c = 6.714 Å, α = 73.7 °, β = 89.3 °, γ = 73.3 °
   W: 6 N at 1.76–2.44 Å
   N: 2 to 4 W at 1.76–2.44 Å


Crystal structures of WN2O2F8 (±2 kcal/mol)

a) P1, 174.1 Å³ per formula unit, relative energy 8.8 kcal/mol
   W: 7 F at 1.86–1.94 Å
   N: 1 O at 1.07–1.09 Å
   O: 1 N at 1.07–1.09 Å
   F: 0 to 1 W at 1.86–1.94 Å
b) Pnma, 156.4 Å³ per formula unit, relative energy 0.0 kcal/mol
   W: 8 F at 1.90–1.96 Å
   N: 1 O at 1.06 Å
   O: 1 N at 1.06 Å
   F: 1 W at 1.90–1.96 Å